## Relaxed crystal structures (computed, from a machine-learned potential, ±0.05 eV per atom)

Na3CrU6F30
Space group P-3c1 (No. 165), 80 atoms in the conventional cell
Cell: a = 9.785 Å, c = 12.901 Å
Na ×4; neighbours 6 F at 2.25–2.31 Å
Na ×2; neighbours 12 F at 2.58–2.63 Å
U ×12; neighbours 9 F at 2.27–2.39 Å
Cr ×2; neighbours 6 F at 1.90 Å
F ×12; neighbours 1 Na at 2.25 Å, 2 U at 2.30–2.39 Å
F ×12; neighbours 2 U at 2.27–2.34 Å, 1 Na at 2.63 Å
F ×12; neighbours 1 Na at 2.31 Å, 2 U at 2.31–2.39 Å
F ×12; neighbours 1 Cr at 1.90 Å, 1 U at 2.33 Å, 1 Na at 2.58 Å
F ×12; neighbours 2 U at 2.27–2.30 Å
Volume 534.8 Å³ per formula unit, formation energy -151.36 eV per formula unit

LaCeB2Si2O10
Space group P1 (No. 1), 48 atoms in the conventional cell
Cell: a = 6.746 Å, b = 6.785 Å, c = 11.752 Å, α = 90.25 °, β = 90.00 °, γ = 90.05 °
La ×1; neighbours 10 O at 2.37–2.81 Å
La ×1; neighbours 10 O at 2.38–2.81 Å
La ×1; neighbours 10 O at 2.38–2.80 Å
Ce ×1; neighbours 10 O at 2.35–2.82 Å
Ce ×1; neighbours 10 O at 2.35–2.83 Å
Ce ×1; neighbours 10 O at 2.35–2.82 Å
Si ×1; neighbours 4 O at 1.60–1.65 Å
Si ×1; neighbours 4 O at 1.60–1.65 Å
Si ×1; neighbours 4 O at 1.60–1.65 Å
Si ×1; neighbours 4 O at 1.60–1.65 Å
Si ×1; neighbours 4 O at 1.60–1.65 Å
Si ×1; neighbours 4 O at 1.60–1.65 Å
B ×1; neighbours 4 O at 1.45–1.49 Å
B ×1; neighbours 4 O at 1.45–1.49 Å
B ×1; neighbours 4 O at 1.45–1.49 Å
B ×1; neighbours 4 O at 1.45–1.49 Å
B ×1; neighbours 4 O at 1.45–1.49 Å
B ×1; neighbours 4 O at 1.45–1.49 Å
O ×1; neighbours 1 Si at 1.60 Å, 1 Ce at 2.35 Å, 1 La at 2.58 Å
O ×1; neighbours 1 Si at 1.60 Å, 2 La at 2.37–2.57 Å
O ×1; neighbours 1 Si at 1.60 Å, 1 La at 2.38 Å, 1 Ce at 2.55 Å
O ×1; neighbours 1 Si at 1.60 Å, 1 La at 2.38 Å, 1 Ce at 2.55 Å
O ×1; neighbours 1 Si at 1.60 Å, 2 Ce at 2.35–2.56 Å
O ×1; neighbours 1 Si at 1.60 Å, 1 Ce at 2.35 Å, 1 La at 2.58 Å
O ×1; neighbours 1 Si at 1.60 Å, 1 Ce at 2.35 Å, 1 La at 2.58 Å
O ×1; neighbours 1 Si at 1.60 Å, 1 Ce at 2.35 Å, 1 La at 2.58 Å
O ×1; neighbours 1 Si at 1.60 Å, 1 La at 2.38 Å, 1 Ce at 2.54 Å
O ×1; neighbours 1 Si at 1.60 Å, 2 Ce at 2.35–2.56 Å
O ×1; neighbours 1 Si at 1.60 Å, 2 La at 2.38–2.56 Å
O ×1; neighbours 1 Si at 1.60 Å, 1 La at 2.38 Å, 1 Ce at 2.55 Å
O ×1; neighbours 2 B at 1.45 Å, 2 La at 2.81 Å
O ×1; neighbours 2 B at 1.45 Å, 1 La at 2.79 Å, 1 Ce at 2.82 Å
O ×1; neighbours 2 B at 1.45 Å, 1 La at 2.80 Å, 1 Ce at 2.83 Å
O ×1; neighbours 2 B at 1.45 Å, 1 La at 2.80 Å, 1 Ce at 2.82 Å
O ×1; neighbours 2 B at 1.45 Å, 2 Ce at 2.81 Å
O ×1; neighbours 2 B at 1.45 Å, 1 La at 2.80 Å, 1 Ce at 2.83 Å
O ×1; neighbours 1 B at 1.49 Å, 1 Si at 1.65 Å, 1 La at 2.64 Å, 1 Ce at 2.76 Å
O ×1; neighbours 1 B at 1.49 Å, 1 Si at 1.65 Å, 2 La at 2.65–2.76 Å
O ×1; neighbours 1 B at 1.49 Å, 1 Si at 1.65 Å, 1 Ce at 2.64 Å, 1 La at 2.74 Å
O ×1; neighbours 1 B at 1.49 Å, 1 Si at 1.65 Å, 1 Ce at 2.64 Å, 1 La at 2.75 Å
O ×1; neighbours 1 B at 1.49 Å, 1 Si at 1.65 Å, 2 Ce at 2.62–2.76 Å
O ×1; neighbours 1 B at 1.49 Å, 1 Si at 1.65 Å, 1 La at 2.65 Å, 1 Ce at 2.75 Å
O ×1; neighbours 1 B at 1.49 Å, 1 Si at 1.65 Å, 1 La at 2.64 Å, 1 Ce at 2.77 Å
O ×1; neighbours 1 B at 1.49 Å, 1 Si at 1.65 Å, 1 La at 2.64 Å, 1 Ce at 2.76 Å
O ×1; neighbours 1 B at 1.49 Å, 1 Si at 1.65 Å, 1 Ce at 2.64 Å, 1 La at 2.75 Å
O ×1; neighbours 1 B at 1.49 Å, 1 Si at 1.65 Å, 2 Ce at 2.63–2.75 Å
O ×1; neighbours 1 B at 1.49 Å, 1 Si at 1.65 Å, 2 La at 2.66–2.75 Å
O ×1; neighbours 1 B at 1.49 Å, 1 Si at 1.65 Å, 1 Ce at 2.63 Å, 1 La at 2.76 Å
Volume 179.3 Å³ per formula unit, formation energy -53.91 eV per formula unit

NaLaNbP3O12
Space group P1 (No. 1), 108 atoms in the conventional cell
Cell: a = 8.327 Å, b = 8.539 Å, c = 25.094 Å, α = 89.00 °, β = 89.89 °, γ = 61.19 °
Na: neighbours 4 to 6 O at 2.21–2.89 Å
La: neighbours 6 O at 2.32–2.44 Å
Nb: neighbours 6 O at 1.92–2.09 Å
P: neighbours 4 O at 1.49–1.60 Å
O: neighbours 1 P at 1.49–1.60 Å, 0 to 1 La at 2.32–2.44 Å, 0 to 1 Na at 2.21–2.89 Å, 0 to 1 Nb at 1.92–2.09 Å
Volume 260.6 Å³ per formula unit, formation energy -50.39 eV per formula unit

KEuBiNbO6
Space group F-43m (No. 216), 40 atoms in the conventional cell
Cell: a = 8.290 Å
K ×4; neighbours 12 O at 2.93 Å
Eu ×4; neighbours 12 O at 2.93 Å
Nb ×4; neighbours 6 O at 1.97 Å
Bi ×4; neighbours 6 O at 2.18 Å
O ×24; neighbours 1 Nb at 1.97 Å, 1 Bi at 2.18 Å, 2 K at 2.93 Å, 2 Eu at 2.93 Å
Volume 142.5 Å³ per formula unit, formation energy -22.56 eV per formula unit

PbAuO2
Space group R-3m (No. 166), 12 atoms in the conventional cell
Cell: a = 3.612 Å, c = 18.512 Å
Pb ×3; neighbours 6 O at 2.35 Å
Au ×3; neighbours 2 O at 2.00 Å
O ×6; neighbours 1 Au at 2.00 Å, 3 Pb at 2.35 Å
Volume 69.7 Å³ per formula unit, formation energy -1.98 eV per formula unit

Ba3Sr
Space group Fm-3m (No. 225), 16 atoms in the conventional cell
Cell: a = 9.820 Å
Ba ×8; neighbours 10 Ba at 4.25–4.91 Å, 4 Sr at 4.25 Å
Ba ×4; neighbours 8 Ba at 4.25 Å, 6 Sr at 4.91 Å
Sr ×4; neighbours 14 Ba at 4.25–4.91 Å
Volume 236.8 Å³ per formula unit, formation energy 0.00 eV per formula unit

Bi2SeO2
Space group P1 (No. 1), 5 atoms in the conventional cell
Cell: a = 4.137 Å, b = 5.455 Å, c = 5.849 Å, α = 115.80 °, β = 99.00 °, γ = 100.96 °
Bi ×1; neighbours 2 O at 2.32–2.85 Å
Bi ×1; neighbours 1 O at 2.34 Å
Se ×1; neighbours 2 O at 1.74 Å
O ×1; neighbours 1 Se at 1.75 Å, 2 Bi at 2.34–2.85 Å
O ×1; neighbours 1 Se at 1.74 Å, 1 Bi at 2.32 Å
Volume 112.3 Å³ per formula unit, formation energy -2.16 eV per formula unit

SrCoO
Space group P6_3/mmc (No. 194), 6 atoms in the conventional cell
Cell: a = 4.392 Å, c = 7.228 Å
Sr ×2; neighbours 3 O at 2.54 Å
Co ×2; neighbours 2 O at 1.81 Å
O ×2; neighbours 2 Co at 1.81 Å, 3 Sr at 2.54 Å
Volume 60.4 Å³ per formula unit, formation energy -3.87 eV per formula unit